Crystal structure (computed, ±0.05 eV per atom)

TaPd3
Space group P6_3/mmc (No. 194), 40 atoms in the conventional cell
Cell: a = 5.477 Å, c = 22.992 Å
Ta ×2 at 0.0000 0.0000 0.7500; neighbours 12 Pd at 2.74–2.78 Å, 6 Ta at 3.90 Å
Ta ×4 at 0.3333 0.6667 0.9549; neighbours 12 Pd at 2.73–2.90 Å, 6 Ta at 3.78–3.99 Å
Ta ×4 at 0.3333 0.6667 0.1511; neighbours 12 Pd at 2.74–2.77 Å, 6 Ta at 3.90–3.99 Å
Pd ×12 at 0.8330 0.6661 0.1507; neighbours 8 Pd at 2.73–2.78 Å, 4 Ta at 2.74–2.90 Å
Pd ×12 at 0.1678 0.8322 0.4478; neighbours 8 Pd at 2.72–2.88 Å, 4 Ta at 2.73–2.76 Å
Pd ×6 at 0.5006 0.4994 0.7500; neighbours 8 Pd at 2.73–2.78 Å, 4 Ta at 2.74–2.77 Å
Volume 59.7 Å³ per formula unit, formation energy -1.89 eV per formula unit